Relaxed crystal structure (computed, from a machine-learned potential, ±0.05 eV per atom)

### Gd2Ni2Sn
Space group Immm (No. 71), 10 atoms in the conventional cell
Cell: a = 4.279 Å, b = 5.592 Å, c = 8.384 Å
Gd ×4 at 0.5000 0.0000 0.2971; neighbours 6 Ni at 2.95–2.99 Å, 4 Sn at 3.27 Å, 7 Gd at 3.40–4.28 Å
Ni ×4 at 0.0000 0.2167 0.5000; neighbours 1 Ni at 2.42 Å, 2 Sn at 2.66 Å, 6 Gd at 2.95–2.99 Å
Sn ×2 at 0.5000 0.5000 0.5000; neighbours 4 Ni at 2.66 Å, 8 Gd at 3.27 Å
Volume 100.3 Å³ per formula unit, formation energy −3.15 eV per formula unit